## Lowest-energy products of mixtures of solids, 0 K (computed)

In2S3 + TcS2: no products of lower energy found

ZnSe + Np2Se5: no products of lower energy found

---

## Crystal structure (±1.2 kcal/mol per atom)

Ca11InSb9
Space group Iba2 (No. 45), 84 atoms in the conventional cell
Cell: a = 11.816 Å, b = 12.500 Å, c = 16.674 Å
Ca ×8 at 0.0722 0.2218 0.8460; neighbours 6 Sb at 3.06–3.34 Å, 8 Ca at 3.58–4.31 Å
Ca ×8 at 0.8161 0.0530 0.8745; neighbours 7 Sb at 3.05–3.75 Å, 9 Ca at 3.71–4.31 Å
Ca ×8 at 0.0877 0.2260 0.1637; neighbours 6 Sb at 3.06–3.40 Å, 7 Ca at 3.58–4.28 Å, 1 In at 3.68 Å
Ca ×8 at 0.8154 0.0575 0.1331; neighbours 7 Sb at 3.04–3.91 Å, 8 Ca at 3.76–4.31 Å, 1 In at 3.81 Å
Ca ×8 at 0.1633 0.6761 0.0049; neighbours 7 Sb at 3.06–3.69 Å, 1 In at 3.44 Å, 9 Ca at 3.96–4.16 Å
Ca ×4 at 0.5000 0.0000 0.8304; neighbours 6 Sb at 3.03–3.56 Å, 6 Ca at 3.59–4.13 Å, 1 In at 3.63 Å
In ×4 at 0.5000 0.0000 0.1127; neighbours 4 Sb at 2.86 Å, 7 Ca at 3.44–3.81 Å
Sb ×8 at 0.6349 0.1179 1.0000; neighbours 1 In at 2.87 Å, 8 Ca at 3.10–3.69 Å
Sb ×4 at 0.0000 0.0000 0.7527; neighbours 8 Ca at 3.04–3.36 Å
Sb ×8 at 0.3241 0.1763 0.8218; neighbours 8 Ca at 3.03–3.85 Å
Sb ×8 at 0.0352 0.1084 0.0071; neighbours 1 Sb at 2.84 Å, 8 Ca at 3.06–3.66 Å
Sb ×8 at 0.3498 0.1424 0.1951; neighbours 1 In at 2.86 Å, 8 Ca at 3.17–3.91 Å
Volume 615.7 Å³ per formula unit, formation energy −531 kcal/mol

---

## Crystal structure (±0.05 eV/atom)

Li2InSb
Space group Fm-3m (No. 225), 16 atoms in the conventional cell
Cell: a = 6.887 Å
Li ×8; neighbours 4 Sb at 2.98 Å, 4 In at 2.98 Å
In ×4; neighbours 8 Li at 2.98 Å, 6 Sb at 3.44 Å
Sb ×4; neighbours 8 Li at 2.98 Å, 6 In at 3.44 Å
Volume 81.7 Å³ per formula unit, formation energy -0.418 eV/atom

---

## Crystal structure (±5 kJ/mol per atom)

In5Sb3
Space group I4/mcm (No. 140), 32 atoms in the conventional cell
Cell: a = 8.234 Å, c = 12.335 Å
In ×4 at 0.5000 0.5000 0.0000; neighbours 6 Sb at 3.08–3.10 Å
In ×16 at 0.6459 0.1459 0.3399; neighbours 5 Sb at 3.02–3.34 Å, 4 In at 3.27–3.40 Å
Sb ×4 at 0.0000 0.0000 0.2500; neighbours 10 In at 3.08–3.34 Å
Sb ×8 at 0.3425 0.8425 0.0000; neighbours 8 In at 3.02–3.19 Å
Volume 209.1 Å³ per formula unit, formation energy −16 kJ/mol

---

## Crystal structures (±1.2 kcal/mol per atom)

InSb
Space group Pm-3m (No. 221), 2 atoms in the conventional cell
Cell: a = 3.726 Å
In ×1 at 0.5000 0.5000 0.5000; neighbours 8 Sb at 3.23 Å
Sb ×1 at 0.0000 0.0000 0.0000; neighbours 8 In at 3.23 Å
Volume 51.7 Å³ per formula unit, formation energy 4 kcal/mol
Same arrangement of atoms: TlI, TlCl, ThSe, KF

In3Sb
Space group Pm-3m (No. 221), 4 atoms in the conventional cell
Cell: a = 4.724 Å
In ×3 at 0.5000 0.5000 0.0000; neighbours 8 In at 3.34 Å, 4 Sb at 3.34 Å
Sb ×1 at 0.0000 0.0000 0.0000; neighbours 12 In at 3.34 Å
Volume 105.4 Å³ per formula unit, formation energy 2 kcal/mol
Same arrangement of atoms: PtGa3, RbCa3, K3Cr, Ag3Au

---

## MgNi2InSbO6 polymorphs (±7 meV/atom)

A) P1, 135.2 Å³ per formula unit, energy above the lowest 40 meV/atom; a = 5.371 Å, b = 5.440 Å, c = 5.954 Å, α = 64.9 °, β = 69.4 °, γ = 60.7 °
   Mg: 5 O at 1.99–2.12 Å
   In: 5 O at 2.05–2.29 Å
   Ni: 4 to 5 O at 1.92–2.23 Å
   Sb: 5 O at 2.06–2.28 Å
   O: 1 to 2 Ni at 1.92–2.23 Å, 0 to 1 Sb at 2.06–2.28 Å, 0 to 1 Mg at 1.99–2.12 Å, 0 to 1 In at 2.05–2.29 Å

B) R3, 130.0 Å³ per formula unit, energy above the lowest 0 meV/atom; a = 5.321 Å, c = 15.906 Å
   Mg: 6 O at 2.13 Å
   In: 6 O at 2.15–2.19 Å
   Ni: 3 to 6 O at 1.88–2.18 Å
   Sb: 3 O at 2.04 Å
   O: 1 to 2 Ni at 1.88–2.18 Å, 1 Mg at 2.13 Å, 1 In at 2.15–2.19 Å, 0 to 1 Sb at 2.04 Å

---

## Crystal structures (±0.05 eV/atom)

### InSb3
Space group Pm-3m (No. 221), 4 atoms in the conventional cell
Cell: a = 4.730 Å
In ×1; neighbours 12 Sb at 3.34 Å
Sb ×3; neighbours 4 In at 3.34 Å
Volume 105.8 Å³ per formula unit, formation energy 0.206 eV/atom

---

### Ta5BGe3
Space group P6_3/mcm (No. 193), 18 atoms in the conventional cell
Cell: a = 7.651 Å, c = 5.341 Å
Ta ×4; neighbours 8 Ta at 2.67–3.24 Å, 6 Ge at 2.69 Å
Ta ×6; neighbours 2 B at 2.29 Å, 5 Ge at 2.68–2.93 Å, 10 Ta at 3.23–3.26 Å
Ge ×6; neighbours 9 Ta at 2.68–2.93 Å
B ×2; neighbours 6 Ta at 2.29 Å
Volume 135.4 Å³ per formula unit, formation energy -0.563 eV/atom

---

### CH6N2O2
Space group Pbca (No. 61), 88 atoms in the conventional cell
Cell: a = 6.362 Å, b = 6.656 Å, c = 16.977 Å
H ×8; neighbours 1 N at 1.01 Å
H ×8; neighbours 1 N at 1.04 Å
H ×8; neighbours 1 N at 1.01 Å
H ×8; neighbours 1 N at 1.03 Å
H ×8; neighbours 1 N at 1.03 Å
H ×8; neighbours 1 N at 1.04 Å
C ×8; neighbours 2 O at 1.27 Å, 1 N at 1.36 Å
N ×8; neighbours 4 H at 1.03 Å
N ×8; neighbours 2 H at 1.01 Å, 1 C at 1.36 Å
O ×8; neighbours 1 C at 1.28 Å
O ×8; neighbours 1 C at 1.27 Å
Volume 89.9 Å³ per formula unit, formation energy -0.700 eV/atom

---

### KHgC2
Space group Fddd (No. 70), 64 atoms in the conventional cell
Cell: a = 4.834 Å, b = 9.134 Å, c = 33.355 Å
K ×16; neighbours 6 C at 2.95–3.40 Å, 6 Hg at 3.59–3.81 Å, 5 K at 4.43–4.83 Å
Hg ×16; neighbours 3 Hg at 2.91–2.94 Å, 6 K at 3.59–3.81 Å
C ×32; neighbours 2 C at 1.29 Å, 3 K at 2.95–3.40 Å
Volume 92.0 Å³ per formula unit, formation energy 0.257 eV/atom

---

### NiSm2PtO6
Space group P2_1/c (No. 14), 20 atoms in the conventional cell
Cell: a = 5.339 Å, b = 5.725 Å, c = 9.332 Å, β = 124.94 °
Sm ×4; neighbours 9 O at 2.28–3.21 Å
Ni ×2; neighbours 6 O at 2.02–2.08 Å
Pt ×2; neighbours 6 O at 2.01–2.03 Å
O ×4; neighbours 1 Pt at 2.01 Å, 1 Ni at 2.02 Å, 3 Sm at 2.28–3.21 Å
O ×4; neighbours 1 Pt at 2.03 Å, 1 Ni at 2.08 Å, 3 Sm at 2.33–2.68 Å
O ×4; neighbours 1 Pt at 2.03 Å, 1 Ni at 2.07 Å, 3 Sm at 2.32–2.67 Å
Volume 116.9 Å³ per formula unit, formation energy -2.413 eV/atom

---

### BiSi4O10
Space group P4/ncc (No. 130), 60 atoms in the conventional cell
Cell: a = 7.318 Å, c = 15.625 Å
Si ×16; neighbours 4 O at 1.61 Å
Bi ×4; neighbours 4 O at 2.07 Å
O ×16; neighbours 1 Si at 1.61 Å, 1 Bi at 2.07 Å
O ×16; neighbours 2 Si at 1.61 Å
O ×8; neighbours 2 Si at 1.61 Å
Volume 209.2 Å³ per formula unit, formation energy -2.530 eV/atom

---

## Sr4MgIn2Sb2O12 polymorphs (±7 meV/atom)

A) P1, 309.1 Å³ per formula unit, energy above the lowest 0 meV/atom; a = 5.727 Å, b = 5.891 Å, c = 9.407 Å, α = 103.0 °, β = 91.6 °, γ = 90.1 °
   Sr: 7 to 11 O at 2.40–3.38 Å
   Mg: 4 O at 1.93–2.01 Å
   In: 5 to 6 O at 2.02–2.26 Å
   Sb: 4 to 6 O at 1.92–2.23 Å
   O: 0 to 1 Sb at 1.92–2.23 Å, 0 to 1 In at 2.02–2.26 Å, 1 to 4 Sr at 2.40–3.38 Å, 0 to 1 Mg at 1.93–2.01 Å

B) P1, 299.9 Å³ per formula unit, energy above the lowest 55 meV/atom; a = 5.845 Å, b = 6.069 Å, c = 8.477 Å, α = 88.2 °, β = 87.2 °, γ = 87.5 °
   Sr: 7 to 8 O at 2.43–3.37 Å, 0 to 1 Sb at 3.15 Å
   Mg: 4 O at 1.92–1.96 Å
   In: 6 O at 2.05–2.86 Å
   Sb: 3 to 6 O at 1.96–2.06 Å, 0 to 1 Sr at 3.15 Å
   O: 0 to 1 Sb at 1.96–2.06 Å, 1 In at 2.05–2.86 Å, 2 to 3 Sr at 2.43–3.37 Å, 0 to 1 Mg at 1.92–1.96 Å

C) P1, 315.1 Å³ per formula unit, energy above the lowest 14 meV/atom; a = 5.715 Å, b = 5.859 Å, c = 9.543 Å, α = 80.5 °, β = 88.6 °, γ = 89.6 °
   Sr: 8 to 9 O at 2.37–3.36 Å
   Mg: 3 O at 1.91 Å
   In: 5 to 6 O at 2.00–2.28 Å
   Sb: 4 to 6 O at 1.90–2.37 Å
   O: 0 to 1 Mg at 1.91 Å, 0 to 1 In at 2.00–2.28 Å, 1 to 4 Sr at 2.37–3.36 Å, 0 to 1 Sb at 1.90–2.37 Å

---

## CuInSe2 polymorphs

A) P-4m2, 96.1 Å³ per formula unit, relative energy 1 meV/atom; a = 4.089 Å, c = 5.749 Å
   In (0.000, 0.000, 0.500): 4 Se at 2.58 Å
   Cu (0.500, 0.500, 0.000): 4 Se at 2.42 Å
   Se (0.500, 0.000, 0.225): 2 Cu at 2.42 Å, 2 In at 2.58 Å
B) I4_1/amd, 80.1 Å³ per formula unit, relative energy 202 meV/atom; a = 5.460 Å, c = 10.742 Å; origin choice 2
   In (0.500, 0.750, 0.375): 6 Se at 2.72 Å
   Cu (0.000, 0.250, 0.375): 6 Se at 2.65–2.73 Å
   Se (0.500, 0.250, 0.878): 3 Cu at 2.65–2.73 Å, 3 In at 2.72 Å
C) I-42d, 96.2 Å³ per formula unit, relative energy 0 meV/atom; a = 5.764 Å, c = 11.582 Å
   In (0.000, 0.500, 0.750): 4 Se at 2.58 Å
   Cu (0.000, 0.500, 0.250): 4 Se at 2.42 Å
   Se (0.750, 0.726, 0.375): 2 Cu at 2.42 Å, 2 In at 2.58 Å
D) P3m1, 96.5 Å³ per formula unit, relative energy 74 meV/atom; a = 4.079 Å, c = 6.697 Å
   In (0.333, 0.667, 0.360): 4 Se at 2.50–2.65 Å
   Cu (0.000, 0.000, 0.923): 4 Se at 2.39–2.57 Å
   Se (0.000, 0.000, 0.540): 1 Cu at 2.57 Å, 3 In at 2.65 Å
   Se (0.333, 0.667, 0.987): 3 Cu at 2.39 Å, 1 In at 2.50 Å

---

## Lowest-energy products of mixtures of solids, 0 K

In2Se3 + PtSe2: no products of lower energy found
HgBr2 + 4 Pd = PdBr2 + Pd3Hg   -10 ± 3 kcal/mol
DyI3 + SbI3: no products of lower energy found